Relaxed crystal structures (computed, ±0.7 kcal/mol per atom)

### PbAuO2
Space group C2/m (No. 12), 16 atoms in the conventional cell
Cell: a = 12.495 Å, b = 3.483 Å, c = 6.465 Å, β = 98.28 °
Pb ×2 at 0.5000 0.0000 0.5000; neighbours 6 O at 2.12–2.25 Å
Pb ×2 at 0.0000 0.0000 0.0000; neighbours 6 O at 2.48–2.55 Å
Au ×4 at 0.2494 0.5000 0.2945; neighbours 2 O at 2.01 Å
O ×4 at 0.4130 0.0000 0.7590; neighbours 1 Au at 2.01 Å, 3 Pb at 2.12–2.48 Å
O ×4 at 0.0875 0.0000 0.6665; neighbours 1 Au at 2.02 Å, 3 Pb at 2.25–2.55 Å
Volume 69.6 Å³ per formula unit, formation energy -51 kcal/mol

### PbAuO2
Space group P-1 (No. 2), 8 atoms in the conventional cell
Cell: a = 3.580 Å, b = 5.524 Å, c = 6.770 Å, α = 86.89 °, β = 83.28 °, γ = 88.86 °
Pb ×2 at 0.3103 0.5036 0.2565; neighbours 5 O at 2.26–2.67 Å
Au ×1 at 0.0000 0.0000 0.5000; neighbours 4 O at 2.00 Å
Au ×1 at 0.0000 0.0000 0.0000; neighbours 2 O at 2.01 Å
O ×2 at 0.2226 0.3117 0.5617; neighbours 1 Au at 2.00 Å, 3 Pb at 2.26–2.46 Å
O ×2 at 0.8726 0.1795 0.2506; neighbours 2 Au at 2.01 Å, 2 Pb at 2.41–2.67 Å
Volume 66.4 Å³ per formula unit, formation energy -55 kcal/mol

### PdAuO2
Space group C2/m (No. 12), 16 atoms in the conventional cell
Cell: a = 12.394 Å, b = 3.022 Å, c = 6.073 Å, β = 108.76 °
Pd ×2 at 0.5000 0.5000 0.0000; neighbours 4 O at 2.02 Å
Pd ×2 at 0.5000 0.0000 0.5000; neighbours 6 O at 2.00–2.03 Å
Au ×4 at 0.2666 0.0000 0.7157; neighbours 2 O at 2.00–2.05 Å
O ×4 at 0.0614 0.5000 0.2274; neighbours 3 Pd at 2.02 Å, 1 Au at 2.05 Å
O ×4 at 0.4007 0.5000 0.3346; neighbours 1 Au at 2.00 Å, 2 Pd at 2.00 Å
Volume 53.8 Å³ per formula unit, formation energy -22 kcal/mol

### PdAuO2
Space group Cmcm (No. 63), 16 atoms in the conventional cell
Cell: a = 3.033 Å, b = 5.757 Å, c = 12.095 Å
Pd ×4 at 0.5000 0.0000 0.0000; neighbours 6 O at 2.03–2.22 Å
Au ×4 at 0.5000 0.3528 0.7500; neighbours 2 O at 2.02 Å
O ×8 at 0.5000 0.3428 0.9166; neighbours 1 Au at 2.02 Å, 3 Pd at 2.03–2.22 Å
Volume 52.8 Å³ per formula unit, formation energy -19 kcal/mol

### Rb3AuO
Space group Pm-3m (No. 221), 5 atoms in the conventional cell
Cell: a = 5.467 Å
Rb ×3 at 0.5000 0.0000 0.0000; neighbours 2 O at 2.73 Å, 4 Au at 3.87 Å, 8 Rb at 3.87 Å
Au ×1 at 0.5000 0.5000 0.5000; neighbours 12 Rb at 3.87 Å
O ×1 at 0.0000 0.0000 0.0000; neighbours 6 Rb at 2.73 Å
Volume 163.4 Å³ per formula unit, formation energy -82 kcal/mol
Same arrangement of atoms: Mn3SnH, La3TlC, Er3InN, Pt3SnC

### Rb7Au5O2
Space group Immm (No. 71), 28 atoms in the conventional cell
Cell: a = 5.631 Å, b = 9.264 Å, c = 16.414 Å
Rb ×2 at 0.5000 0.5000 0.5000; neighbours 2 O at 2.63 Å, 4 Au at 3.74 Å, 4 Rb at 3.75 Å
Rb ×4 at 0.5000 0.2890 0.0000; neighbours 2 O at 2.82 Å, 6 Au at 3.43–3.67 Å
Rb ×8 at 0.0000 0.7230 0.1670; neighbours 1 O at 2.74 Å, 7 Au at 3.43–3.82 Å, 1 Rb at 3.75 Å
Au ×2 at 0.0000 0.5000 0.0000; neighbours 2 O at 2.00 Å, 8 Rb at 3.43 Å
Au ×4 at 0.0000 0.5000 0.3498; neighbours 10 Rb at 3.64–3.82 Å
Au ×4 at 0.5000 0.5000 0.1896; neighbours 8 Rb at 3.48–3.67 Å
O ×4 at 0.5000 0.2164 0.5000; neighbours 1 Au at 2.00 Å, 5 Rb at 2.63–2.82 Å
Volume 428.2 Å³ per formula unit, formation energy -179 kcal/mol

### RbAuO2
Space group Cmcm (No. 63), 16 atoms in the conventional cell
Cell: a = 4.483 Å, b = 12.337 Å, c = 5.985 Å
Rb ×4 at 0.5000 0.7036 0.7500; neighbours 6 O at 2.79–2.93 Å
Au ×4 at 0.0000 0.5025 0.2500; neighbours 4 O at 2.00 Å
O ×8 at 0.0000 0.6075 0.5050; neighbours 2 Au at 2.00 Å, 3 Rb at 2.79–2.93 Å
Volume 82.8 Å³ per formula unit, formation energy -79 kcal/mol

### RbAuO
Space group I4/mmm (No. 139), 24 atoms in the conventional cell
Cell: a = 9.874 Å, c = 5.759 Å
Rb ×8 at 0.6931 0.0000 0.5000; neighbours 4 O at 2.82–2.88 Å
Au ×8 at 0.3505 0.3505 0.5000; neighbours 2 O at 2.02 Å
O ×8 at 0.7105 0.0000 0.0000; neighbours 2 Au at 2.02 Å, 4 Rb at 2.82–2.88 Å
Volume 70.2 Å³ per formula unit, formation energy -60 kcal/mol
Same arrangement of atoms: CsAuO, CsAgO, KAgO